## Crystal structures (computed, from a machine-learned potential, ±0.05 eV/atom)

### Mg5Pb
Space group R32 (No. 155), 18 atoms in the conventional cell
Cell: a = 5.552 Å, c = 15.727 Å
Mg ×9 at 0.6643 0.9976 0.6667
Mg ×6 at 0.3333 0.6667 0.4978
Pb ×3 at 0.0000 0.0000 0.5000
Volume 140.0 Å³ per formula unit, formation energy -0.028 eV/atom
Same arrangement of atoms: Mg5Hg, Mg5Sn, Mg5Ce, Mg5Ti

### Li10Sc9FeSi20O60
Space group C2 (No. 5), 200 atoms in the conventional cell
Cell: a = 20.148 Å, b = 8.925 Å, c = 12.589 Å, β = 106.83 °
Li ×2 at 0.5000 0.6958 0.0000
Li ×4 at 0.3997 0.2031 0.0998
Li ×4 at 0.3003 0.6980 0.2013
Li ×4 at 0.1992 0.2027 0.3011
Li ×4 at 0.0987 0.6965 0.4018
Li ×2 at 0.5000 0.7091 0.5000
Sc ×2 at 0.5000 0.3446 0.0000
Sc ×4 at 0.4003 0.5552 0.1014
Sc ×4 at 0.2997 0.3449 0.2003
Sc ×4 at 0.1998 0.5559 0.3005
Sc ×4 at 0.0990 0.3468 0.4013
Fe ×2 at 0.5000 0.0567 0.5000
Si ×4 at 0.2346 0.5375 0.9658
Si ×4 at 0.1342 0.3633 0.0651
Si ×4 at 0.1657 0.8641 0.1348
Si ×4 at 0.0654 0.0343 0.2367
Si ×4 at 0.5343 0.0368 0.1654
Si ×4 at 0.4346 0.8645 0.2663
Si ×4 at 0.4651 0.3586 0.3368
Si ×4 at 0.3357 0.0378 0.3651
Si ×4 at 0.3657 0.5371 0.4351
Si ×4 at 0.2349 0.8643 0.4653
O ×4 at 0.1689 0.4387 0.9761
O ×4 at 0.1058 0.8672 0.0152
O ×4 at 0.1048 0.2012 0.0219
O ×4 at 0.0688 0.4626 0.0757
O ×4 at 0.2944 0.2001 0.0764
O ×4 at 0.2944 0.5340 0.0856
O ×4 at 0.2311 0.9630 0.1239
O ×4 at 0.1948 0.7016 0.1772
O ×4 at 0.5059 0.5319 0.1165
O ×4 at 0.1937 0.3660 0.1852
O ×4 at 0.5049 0.1990 0.1232
O ×4 at 0.1320 0.9397 0.2249
O ×4 at 0.4691 0.9369 0.1759
O ×4 at 0.0930 0.1975 0.2797
O ×4 at 0.4059 0.3644 0.2165
O ×4 at 0.0939 0.5341 0.2853
O ×4 at 0.4064 0.7006 0.2253
O ×4 at 0.3682 0.9629 0.2735
O ×4 at 0.3058 0.5338 0.3154
O ×4 at 0.3054 0.1997 0.3240
O ×4 at 0.5320 0.4529 0.3254
O ×4 at 0.2708 0.9372 0.3769
O ×4 at 0.2052 0.3671 0.4150
O ×4 at 0.2045 0.7026 0.4233
O ×4 at 0.4932 0.1949 0.3802
O ×4 at 0.4936 0.8713 0.3868
O ×4 at 0.4306 0.4349 0.4257
O ×4 at 0.1701 0.9663 0.4754
O ×4 at 0.1030 0.5346 0.5162
O ×4 at 0.1042 0.1991 0.5235
Volume 1083.4 Å³ per formula unit, formation energy -3.261 eV/atom

### Ba2LaVO6
Space group Fm-3m (No. 225), 40 atoms in the conventional cell
Cell: a = 8.441 Å
Ba ×8 at 0.7500 0.7500 0.7500
La ×4 at 0.0000 0.5000 0.0000
V ×4 at 0.0000 0.0000 0.0000
O ×24 at 0.2769 0.0000 0.5000
Volume 150.3 Å³ per formula unit, formation energy -3.067 eV/atom
Same arrangement of atoms: Na2LiYF6, Rb2InGaF6, K2HgScF6, Cs2TlScF6